# Relaxed crystal structure (computed, machine-learned potential, ±5 kJ/mol per atom)

Ba3Al2As4
Space group Pnma (No. 62), 36 atoms in the conventional cell
Cell: a = 7.424 Å, b = 11.780 Å, c = 11.798 Å
Ba ×8 at 0.5792 0.5767 0.8623
Ba ×4 at 0.5918 0.7500 0.2389
Al ×8 at 0.5589 0.6255 0.5376
As ×8 at 0.6600 0.0591 0.6136
As ×4 at 0.8148 0.7500 0.4722
As ×4 at 0.9064 0.7500 0.8252
Volume 257.9 Å³ per formula unit, formation energy -1005 kJ/mol